## Relaxed crystal structures (computed, ±1.2 kcal/mol per atom)

### KMgNbO15
Space group P1 (No. 1), 72 atoms in the conventional cell
Cell: a = 8.936 Å, b = 11.277 Å, c = 11.562 Å, α = 90.42 °, β = 109.18 °, γ = 90.90 °
K: neighbours 10 to 11 O at 2.63–3.51 Å
Mg: neighbours 5 to 6 O at 1.92–2.58 Å
Nb: neighbours 8 to 9 O at 1.90–2.62 Å
O: neighbours 1 to 2 O at 1.20–1.53 Å, 0 to 1 Nb at 1.90–2.62 Å, 0 to 1 Mg at 1.92–2.58 Å, 0 to 2 K at 2.63–3.51 Å
Volume 275.1 Å³ per formula unit, formation energy -331 kcal/mol

### KMgNbO3
Space group Amm2 (No. 38), 12 atoms in the conventional cell
Cell: a = 3.597 Å, b = 4.057 Å, c = 14.338 Å
K ×2 at 0.0000 0.0000 0.3550
Mg ×2 at 0.5000 0.5000 0.1801
Nb ×2 at 0.5000 0.0000 0.0255
O ×2 at 0.5000 0.0000 0.1571
O ×2 at 0.5000 0.5000 0.0313
O ×2 at 0.0000 0.5000 0.4722
Volume 104.6 Å³ per formula unit, formation energy -286 kcal/mol

### K2MgNd2S4O16
Space group P1 (No. 1), 25 atoms in the conventional cell
Cell: a = 5.536 Å, b = 7.028 Å, c = 9.390 Å, α = 80.64 °, β = 83.65 °, γ = 85.34 °
K ×1 at 0.2352 0.8575 0.1178
K ×1 at 0.7439 0.1809 0.8243
Nd ×1 at 0.7365 0.3081 0.2852
Nd ×1 at 0.2289 0.6947 0.7260
Mg ×1 at 0.2303 0.5159 0.3659
S ×1 at 0.7342 0.6830 0.9228
S ×1 at 0.2728 0.2094 0.5769
S ×1 at 0.2264 0.3268 0.0650
S ×1 at 0.7846 0.7776 0.4506
O ×1 at 0.3038 0.4307 0.9215
O ×1 at 0.8645 0.5959 0.3891
O ×1 at 0.2154 0.3970 0.6308
O ×1 at 0.1344 0.2216 0.4486
O ×1 at 0.7663 0.9379 0.3308
O ×1 at 0.5197 0.8072 0.8732
O ×1 at 0.0273 0.2024 0.0585
O ×1 at 0.8171 0.5527 0.8164
O ×1 at 0.9764 0.8083 0.5395
O ×1 at 0.4372 0.2100 0.1237
O ×1 at 0.1236 0.4640 0.1645
O ×1 at 0.6720 0.5819 0.0680
O ×1 at 0.9383 0.8103 0.9188
O ×1 at 0.1960 0.0530 0.6916
O ×1 at 0.5540 0.7519 0.5409
O ×1 at 0.5361 0.1861 0.5351
Volume 357.5 Å³ per formula unit, formation energy -1243 kcal/mol

### K2MgNd2S4O16
Space group P1 (No. 1), 25 atoms in the conventional cell
Cell: a = 5.110 Å, b = 9.244 Å, c = 9.309 Å, α = 75.39 °, β = 85.70 °, γ = 88.27 °
K ×1 at 0.2132 0.8305 0.0792
K ×1 at 0.7162 0.0312 0.6610
Nd ×1 at 0.7318 0.4523 0.3013
Nd ×1 at 0.3041 0.6083 0.7081
Mg ×1 at 0.7406 0.1624 0.0423
S ×1 at 0.7680 0.6752 0.8876
S ×1 at 0.2133 0.2710 0.5720
S ×1 at 0.2568 0.3980 0.1165
S ×1 at 0.7698 0.7078 0.4604
O ×1 at 0.2671 0.4681 0.9584
O ×1 at 0.7819 0.7279 0.2981
O ×1 at 0.2106 0.3844 0.6588
O ×1 at 0.9835 0.2973 0.4813
O ×1 at 0.5930 0.8108 0.5175
O ×1 at 0.5270 0.7641 0.8486
O ×1 at 0.0203 0.3060 0.1610
O ×1 at 0.7772 0.5549 0.8083
O ×1 at 0.0363 0.7140 0.5070
O ×1 at 0.4998 0.3094 0.1527
O ×1 at 0.2445 0.5104 0.2071
O ×1 at 0.7644 0.6173 0.0493
O ×1 at 0.0026 0.7677 0.8329
O ×1 at 0.2066 0.1214 0.6687
O ×1 at 0.6545 0.5551 0.5221
O ×1 at 0.4542 0.2881 0.4711
Volume 424.3 Å³ per formula unit, formation energy -1251 kcal/mol

### K2MgNd2S4O16
Space group P1 (No. 1), 25 atoms in the conventional cell
Cell: a = 5.214 Å, b = 7.000 Å, c = 9.891 Å, α = 80.33 °, β = 88.63 °, γ = 86.09 °
K ×1 at 0.2290 0.8109 0.1075
K ×1 at 0.7462 0.2030 0.8353
Nd ×1 at 0.8050 0.2740 0.2882
Nd ×1 at 0.2425 0.6650 0.7308
Mg ×1 at 0.2462 0.9440 0.4122
S ×1 at 0.7430 0.7184 0.9044
S ×1 at 0.2511 0.2376 0.5707
S ×1 at 0.2618 0.3238 0.0749
S ×1 at 0.7314 0.7409 0.4411
O ×1 at 0.2868 0.4643 0.9469
O ×1 at 0.7820 0.6169 0.3393
O ×1 at 0.2855 0.3256 0.6949
O ×1 at 0.9924 0.2972 0.5184
O ×1 at 0.6520 0.9416 0.3730
O ×1 at 0.5034 0.8400 0.8676
O ×1 at 0.0440 0.2043 0.0635
O ×1 at 0.7727 0.5780 0.8062
O ×1 at 0.9570 0.7437 0.5284
O ×1 at 0.5057 0.2049 0.0988
O ×1 at 0.2056 0.4282 0.1913
O ×1 at 0.7404 0.6287 0.0469
O ×1 at 0.9646 0.8429 0.8736
O ×1 at 0.2711 0.0208 0.6111
O ×1 at 0.5040 0.6829 0.5277
O ×1 at 0.4514 0.2901 0.4689
Volume 355.0 Å³ per formula unit, formation energy -1245 kcal/mol

### KMg6Ni
Space group Amm2 (No. 38), 16 atoms in the conventional cell
Cell: a = 4.584 Å, b = 6.149 Å, c = 14.374 Å
K ×2 at 0.5000 0.0000 0.7146
Mg ×4 at 0.0000 0.2476 0.5453
Mg ×2 at 0.0000 0.5000 0.8160
Mg ×4 at 0.5000 0.7602 0.9187
Mg ×2 at 0.5000 0.5000 0.6389
Ni ×2 at 0.0000 0.0000 0.9007
Volume 202.6 Å³ per formula unit, formation energy 41 kcal/mol

### KMgO3
Space group Pm-3m (No. 221), 5 atoms in the conventional cell
Cell: a = 4.104 Å
K ×1 at 0.5000 0.5000 0.5000
Mg ×1 at 0.0000 0.0000 0.0000
O ×3 at 0.0000 0.0000 0.5000
Volume 69.1 Å³ per formula unit, formation energy -132 kcal/mol
Same arrangement of atoms: CsYbH3, InSiO3, CsYbBr3, SrReO3

### KMg4P3O12
Space group Pnnm (No. 58), 80 atoms in the conventional cell
Cell: a = 9.512 Å, b = 16.311 Å, c = 6.130 Å
K ×4 at 0.1970 0.9643 0.0000
Mg ×8 at 0.2501 0.2019 0.2463
Mg ×4 at 0.5186 0.6424 0.0000
Mg ×4 at 0.0379 0.4086 0.0000
P ×4 at 0.4565 0.2778 0.5000
P ×4 at 0.7083 0.4636 0.0000
P ×4 at 0.0465 0.3340 0.5000
O ×4 at 0.1326 0.5210 0.0000
O ×8 at 0.4069 0.8786 0.7968
O ×8 at 0.8371 0.9105 0.3027
O ×8 at 0.6009 0.6833 0.7076
O ×4 at 0.1169 0.2458 0.5000
O ×4 at 0.6174 0.2728 0.5000
O ×4 at 0.6068 0.8107 0.5000
O ×4 at 0.6147 0.8210 0.0000
O ×4 at 0.6372 0.5460 0.0000
Volume 237.8 Å³ per formula unit, formation energy -1366 kcal/mol